Relaxed crystal structures (computed, machine-learned potential, ±0.03 eV/atom)

### XeS2O6F2
Space group P2_1/c (No. 14), 44 atoms in the conventional cell
Cell: a = 6.677 Å, b = 13.108 Å, c = 9.580 Å, β = 126.64 °
S ×4 at 0.4064 0.9626 0.7449; neighbours 3 O at 1.41–1.53 Å, 1 F at 1.55 Å
S ×4 at 0.1208 0.3001 0.7911; neighbours 3 O at 1.41–1.52 Å, 1 F at 1.55 Å
Xe ×4 at 0.7716 0.1284 0.7730; neighbours 2 O at 2.12 Å
O ×4 at 0.9182 0.2226 0.6723; neighbours 1 S at 1.52 Å, 1 Xe at 2.13 Å
O ×4 at 0.3622 0.9566 0.5812; neighbours 1 S at 1.41 Å
O ×4 at 0.0978 0.3839 0.6894; neighbours 1 S at 1.41 Å
O ×4 at 0.1516 0.3143 0.9494; neighbours 1 S at 1.42 Å
O ×4 at 0.4221 0.8745 0.8358; neighbours 1 S at 1.41 Å
O ×4 at 0.6273 0.0324 0.8716; neighbours 1 S at 1.53 Å, 1 Xe at 2.12 Å
F ×4 at 0.3559 0.2412 0.8396; neighbours 1 S at 1.55 Å
F ×4 at 0.1900 0.0272 0.7156; neighbours 1 S at 1.55 Å
Volume 168.2 Å³ per formula unit, formation energy -1.131 eV/atom

### YSO4F
Space group Pnma (No. 62), 28 atoms in the conventional cell
Cell: a = 8.271 Å, b = 6.902 Å, c = 6.349 Å
Y ×4 at 0.5522 0.7500 0.1508; neighbours 2 F at 2.17–2.20 Å, 6 O at 2.29–2.54 Å
S ×4 at 0.4060 0.7500 0.6873; neighbours 4 O at 1.45–1.49 Å
O ×4 at 0.5186 0.7500 0.5125; neighbours 1 S at 1.45 Å, 1 Y at 2.31 Å
O ×4 at 0.7393 0.7500 0.8806; neighbours 1 S at 1.45 Å, 1 Y at 2.31 Å
O ×8 at 0.4377 0.9183 0.8281; neighbours 1 S at 1.49 Å, 2 Y at 2.29–2.54 Å
F ×4 at 0.2924 0.7500 0.2020; neighbours 2 Y at 2.17–2.20 Å
Volume 90.6 Å³ per formula unit, formation energy -2.848 eV/atom